Polymorphs of SrB2O4 (computed, ±1.1 kcal/mol)

1) Pa-3, 64.5 Å³ per formula unit, energy above the lowest 0.0 kcal/mol; a = 9.181 Å
   Sr (0.871, 0.629, 0.371): 12 O at 2.51–3.13 Å
   Sr (0.500, 0.000, 0.000): 12 O at 2.72–2.93 Å
   B (0.312, 0.339, 0.887): 4 O at 1.46–1.49 Å
   O (0.093, 0.781, 0.003): 2 B at 1.48 Å, 3 Sr at 2.51–3.13 Å
   O (0.826, 0.759, 0.616): 2 B at 1.46–1.49 Å, 3 Sr at 2.58–2.93 Å

2) Pbcn, 84.8 Å³ per formula unit, energy above the lowest 3.1 kcal/mol; a = 11.985 Å, b = 4.324 Å, c = 6.544 Å
   Sr (0.000, 0.739, 0.250): 8 O at 2.50–2.71 Å
   B (0.806, 0.169, 0.374): 3 O at 1.32–1.41 Å
   O (0.091, 0.736, 0.595): 1 B at 1.32 Å, 3 Sr at 2.50–2.71 Å
   O (0.711, 0.349, 0.353): 2 B at 1.39–1.41 Å, 1 Sr at 2.65 Å

* * *

Polymorphs of Sr3B2N4 (±1.4 kcal/mol)

A) Pm-3m, 146.8 Å³ per formula unit, energy above the lowest 0.0 kcal/mol
   Sr: 6 N at 2.63–2.87 Å
   Sr: 6 N at 2.47 Å
   B: 2 N at 1.34 Å
   B: 2 N at 1.34 Å
   N: 1 B at 1.34 Å, 4 Sr at 2.63 Å
   N: 1 B at 1.34 Å, 5 Sr at 2.47–2.87 Å

B) C2/c, 132.0 Å³ per formula unit, energy above the lowest 35.9 kcal/mol
   Sr: 6 N at 2.45–3.04 Å
   Sr: 6 N at 2.59–2.96 Å
   B: 3 N at 1.41–1.55 Å, 1 B at 1.93 Å
   N: 2 B at 1.51–1.55 Å, 5 Sr at 2.68–3.04 Å
   N: 1 B at 1.41 Å, 4 Sr at 2.45–2.69 Å

* * *

Crystal structures (±0.07 eV per atom)

### SrBPO5
Space group P3_121 (No. 152), 24 atoms in the conventional cell
Cell: a = 6.823 Å, c = 6.789 Å
Sr ×3 at 0.0000 0.6071 0.1667
B ×3 at 0.9010 0.9010 0.5000
P ×3 at 0.0000 0.5948 0.6667
O ×3 at 0.0000 0.0459 0.6667
O ×6 at 0.4494 0.5872 0.8539
O ×6 at 0.3380 0.1872 0.8727
Volume 91.2 Å³ per formula unit, formation energy -24.37 eV per formula unit

### Th2Co7
Space group R-3m (No. 166), 54 atoms in the conventional cell
Cell: a = 4.996 Å, c = 36.993 Å
Th ×6 at 0.6667 0.3333 0.2823
Th ×6 at 0.6667 0.3333 0.1868
Co ×3 at 0.3333 0.6667 0.1667
Co ×6 at 0.6667 0.3333 0.0548
Co ×6 at 0.3333 0.6667 0.2790
Co ×9 at 0.1667 0.3333 0.3333
Co ×18 at 0.6649 0.8325 0.2253
Volume 133.3 Å³ per formula unit, formation energy -1.44 eV per formula unit

### La14C14Cl9
Space group Pc (No. 7), 74 atoms in the conventional cell
Cell: a = 7.724 Å, b = 29.855 Å, c = 6.915 Å, β = 104.68 °
La ×2 at 0.8458 0.3285 0.7136
La ×2 at 0.7788 0.1714 0.7305
La ×2 at 0.2489 0.9564 0.5045
La ×2 at 0.3929 0.8195 0.4874
La ×2 at 0.3841 0.3889 0.4778
La ×2 at 0.6983 0.4685 0.7265
La ×2 at 0.3227 0.1129 0.4951
La ×2 at 0.3110 0.5433 0.4899
La ×2 at 0.4585 0.3154 0.9782
La ×2 at 0.4629 0.7476 0.9815
La ×2 at 0.8494 0.7580 0.7201
La ×2 at 0.7087 0.8969 0.7366
La ×2 at 0.6349 0.0315 0.7418
La ×2 at 0.7707 0.3952 0.2255
C ×2 at 0.6981 0.2644 0.8280
C ×2 at 0.6915 0.6957 0.8261
C ×2 at 0.5824 0.3351 0.3752
C ×2 at 0.5073 0.0510 0.3460
C ×2 at 0.3998 0.9800 0.8952
C ×2 at 0.5283 0.1640 0.3902
C ×2 at 0.6354 0.6211 0.3229
C ×2 at 0.5187 0.4052 0.8811
C ×2 at 0.6450 0.1910 0.3321
C ×2 at 0.5730 0.5509 0.8285
C ×2 at 0.5746 0.1199 0.8343
C ×2 at 0.4567 0.0931 0.8920
C ×2 at 0.4649 0.5200 0.8787
C ×2 at 0.5921 0.2333 0.8785
Cl ×2 at 0.1885 0.2561 0.0832
Cl ×2 at 0.1868 0.3096 0.5796
Cl ×2 at 0.0306 0.5836 0.1162
Cl ×2 at 0.9683 0.4731 0.1244
Cl ×2 at 0.1326 0.8032 0.0853
Cl ×2 at 0.0516 0.8588 0.6115
Cl ×2 at 0.1266 0.6328 0.5867
Cl ×2 at 0.9109 0.0262 0.1396
Cl ×2 at 0.9674 0.0869 0.6378
Volume 771.2 Å³ per formula unit, formation energy -45.15 eV per formula unit

* * *

Polymorphs of SrBPO5 (±1.2 kcal/mol)

A) P3_221, 91.2 Å³ per formula unit, relative energy 0.0 kcal/mol; a = 6.823 Å, c = 6.788 Å
   Sr (0.000, 0.393, 0.833): 10 O at 2.47–2.83 Å
   B (0.099, 0.099, 0.500): 4 O at 1.43–1.51 Å
   P (0.595, 0.595, 0.000): 4 O at 1.50–1.58 Å
   O (0.954, 0.000, 0.667): 2 B at 1.43 Å, 2 Sr at 2.78 Å
   O (0.862, 0.449, 0.479): 1 P at 1.50 Å, 2 Sr at 2.47–2.68 Å
   O (0.849, 0.187, 0.206): 1 B at 1.51 Å, 1 P at 1.58 Å, 2 Sr at 2.72–2.83 Å
B) P3_121, 91.2 Å³ per formula unit, relative energy 0.0 kcal/mol; a = 6.823 Å, c = 6.789 Å
   Sr (0.000, 0.607, 0.167): 10 O at 2.47–2.83 Å
   B (0.901, 0.901, 0.500): 4 O at 1.43–1.51 Å
   P (0.000, 0.595, 0.667): 4 O at 1.50–1.58 Å
   O (0.000, 0.046, 0.667): 2 B at 1.43 Å, 2 Sr at 2.78 Å
   O (0.449, 0.587, 0.854): 1 P at 1.50 Å, 2 Sr at 2.47–2.68 Å
   O (0.338, 0.187, 0.873): 1 B at 1.51 Å, 1 P at 1.58 Å, 2 Sr at 2.72–2.83 Å

* * *

Polymorphs of SrCu2B2O6 (±1.7 kcal/mol)

1) I4/mcm, 133.1 Å³ per formula unit, relative energy 0.5 kcal/mol
   Sr: 8 O at 2.61 Å
   Cu: 4 O at 1.91–1.94 Å
   B: 3 O at 1.36–1.38 Å
   O: 1 B at 1.38 Å, 1 Cu at 1.94 Å, 2 Sr at 2.61 Å
   O: 1 B at 1.36 Å, 2 Cu at 1.91 Å
2) I-42m, 133.0 Å³ per formula unit, relative energy 0.0 kcal/mol
   Sr: 8 O at 2.58–2.65 Å
   Cu: 4 O at 1.93–1.94 Å
   B: 3 O at 1.37 Å
   O: 1 B at 1.38 Å, 1 Cu at 1.94 Å, 2 Sr at 2.58–2.65 Å
   O: 1 B at 1.37 Å, 2 Cu at 1.93 Å

* * *

Sr3L2B4O12 (Pna2_1), L = Pr, Nd, Sm, Gd and Tb (±0.7 kcal/mol per atom)

| compound | a (Å) | b (Å) | c (Å) | L–O distance (Å) | energy of formation (kcal/mol) |
| --- | --- | --- | --- | --- | --- |
| Sr3Pr2B4O12 | 7.271 | 8.774 | 16.536 | 2.33 | -1597 |
| Sr3Nd2B4O12 | 7.262 | 8.752 | 16.490 | 2.31 | -1598 |
| Sr3Sm2B4O12 | 7.284 | 8.720 | 16.336 | 2.27 | -1598 |
| Sr3Gd2B4O12 | 7.284 | 8.681 | 16.251 | 2.25 | -1599 |
| Sr3Tb2B4O12 | 7.276 | 8.665 | 16.193 | 2.23 | -1603 |